## Crystal structures (calculated, ±5 kJ/mol per atom)

Eu3Rh4Sn13
Space group Pm-3n (No. 223), 40 atoms in the conventional cell
Cell: a = 9.699 Å
Eu ×6 at 0.5000 0.0000 0.7500; neighbours 12 Sn at 3.40–3.43 Å, 4 Rh at 3.43 Å, 2 Eu at 4.85 Å
Sn ×2 at 0.5000 0.5000 0.5000; neighbours 12 Sn at 3.30 Å
Sn ×24 at 0.6533 0.1967 0.5000; neighbours 2 Rh at 2.65 Å, 4 Sn at 2.97–3.30 Å, 3 Eu at 3.40–3.43 Å
Rh ×8 at 0.7500 0.2500 0.7500; neighbours 6 Sn at 2.65 Å, 3 Eu at 3.43 Å
Volume 456.2 Å³ per formula unit, formation energy -1193 kJ/mol
Same arrangement of atoms: Th3Ru4Sn13, Sm3Rh4Sn13, Ce3Co4Sn13, Nd3Rh4Sn13

---

GdNi4Al
Space group P-6m2 (No. 187), 6 atoms in the conventional cell
Cell: a = 5.060 Å, c = 3.857 Å
Gd ×1 at 0.6667 0.3333 0.0000; neighbours 15 Ni at 2.92–3.18 Å, 3 Al at 2.92 Å, 2 Gd at 3.86 Å
Al ×1 at 0.3333 0.6667 0.0000; neighbours 9 Ni at 2.43–2.92 Å, 3 Gd at 2.92 Å
Ni ×1 at 0.0000 0.0000 0.0000; neighbours 6 Ni at 2.41 Å, 3 Al at 2.92 Å, 3 Gd at 2.92 Å
Ni ×3 at 0.1646 0.8354 0.5000; neighbours 6 Ni at 2.41–2.56 Å, 2 Al at 2.43 Å, 4 Gd at 3.18 Å
Volume 85.5 Å³ per formula unit, formation energy -252 kJ/mol
Same arrangement of atoms: CeNi4Ga

---

Ba3BiIr2O9
Space group C2/c (No. 15), 60 atoms in the conventional cell
Cell: a = 5.930 Å, b = 10.201 Å, c = 14.725 Å, β = 92.03 °
Ba ×4 at 0.5000 0.4933 0.7500; neighbours 12 O at 2.72–3.39 Å
Ba ×8 at 0.5084 0.8332 0.5933; neighbours 12 O at 2.75–3.35 Å
Bi ×4 at 0.0000 0.0000 0.5000; neighbours 6 O at 2.25–2.28 Å
Ir ×8 at 0.4839 0.8352 0.3342; neighbours 6 O at 1.96–2.04 Å, 1 Ir at 2.49 Å
O ×4 at 0.5000 0.0064 0.7500; neighbours 2 Ir at 2.04 Å, 4 Ba at 2.91–2.97 Å
O ×8 at 0.5387 0.3248 0.5928; neighbours 1 Ir at 1.96 Å, 1 Bi at 2.26 Å, 4 Ba at 2.79–3.18 Å
O ×8 at 0.2633 0.2396 0.7388; neighbours 2 Ir at 2.02 Å, 4 Ba at 2.75–3.15 Å
O ×8 at 0.7707 0.0902 0.6017; neighbours 1 Ir at 1.96 Å, 1 Bi at 2.25 Å, 4 Ba at 2.72–3.35 Å
O ×8 at 0.6928 0.0919 0.9274; neighbours 1 Ir at 1.96 Å, 1 Bi at 2.28 Å, 4 Ba at 2.82–3.39 Å
Volume 222.5 Å³ per formula unit, formation energy -2696 kJ/mol

---

LiFeSiO4
Space group P2_1/c (No. 14), 84 atoms in the conventional cell
Cell: a = 8.628 Å, b = 7.859 Å, c = 17.185 Å, β = 119.80 °
Li ×4 at 0.2893 0.4689 0.5593; neighbours 4 O at 2.02–2.19 Å
Li ×4 at 0.6289 0.5474 0.9068; neighbours 4 O at 2.09–2.22 Å
Li ×4 at 0.0049 0.3238 0.2489; neighbours 3 O at 1.83 Å
Fe ×4 at 0.6327 0.7644 0.0954; neighbours 4 O at 1.86–1.88 Å
Fe ×4 at 0.3133 0.7235 0.7290; neighbours 4 O at 1.85–1.90 Å
Fe ×4 at 0.0392 0.7692 0.4310; neighbours 4 O at 1.86–1.89 Å
Si ×4 at 0.6484 0.1655 0.0919; neighbours 4 O at 1.63 Å
Si ×4 at 0.3165 0.3360 0.7237; neighbours 4 O at 1.62 Å
Si ×4 at 0.0429 0.1627 0.4245; neighbours 4 O at 1.62 Å
O ×4 at 0.4270 0.0129 0.8919; neighbours 1 Si at 1.63 Å, 1 Fe at 1.87 Å, 1 Li at 2.19 Å
O ×4 at 0.1707 0.8695 0.6365; neighbours 1 Si at 1.62 Å, 1 Fe at 1.85 Å
O ×4 at 0.5234 0.7160 0.9732; neighbours 1 Si at 1.63 Å, 1 Fe at 1.86 Å, 1 Li at 2.22 Å
O ×4 at 0.8704 0.7636 0.3072; neighbours 1 Si at 1.63 Å, 1 Li at 1.83 Å, 1 Fe at 1.89 Å
O ×4 at 0.0871 0.2851 0.5100; neighbours 1 Si at 1.63 Å, 1 Fe at 1.87 Å, 1 Li at 2.09 Å
O ×4 at 0.2677 0.5154 0.6696; neighbours 1 Si at 1.62 Å, 1 Fe at 1.86 Å, 1 Li at 2.03 Å
O ×4 at 0.4258 0.3693 0.8320; neighbours 1 Si at 1.64 Å, 1 Fe at 1.88 Å, 1 Li at 2.11 Å
O ×4 at 0.7680 0.2639 0.1868; neighbours 1 Si at 1.63 Å, 1 Li at 1.84 Å, 1 Fe at 1.90 Å
O ×4 at 0.1456 0.9831 0.4649; neighbours 1 Si at 1.63 Å, 1 Fe at 1.86 Å, 1 Li at 2.15 Å
O ×4 at 0.7682 0.1271 0.0442; neighbours 1 Si at 1.64 Å, 1 Fe at 1.87 Å, 1 Li at 2.02 Å
O ×4 at 0.1219 0.2509 0.3657; neighbours 1 Si at 1.63 Å, 1 Li at 1.83 Å, 1 Fe at 1.88 Å
O ×4 at 0.4395 0.2278 0.6944; neighbours 1 Si at 1.62 Å, 1 Fe at 1.87 Å, 1 Li at 2.09 Å
Volume 84.3 Å³ per formula unit, formation energy -1649 kJ/mol

---

TiVO4
Space group P2_1 (No. 4), 12 atoms in the conventional cell
Cell: a = 5.306 Å, b = 5.318 Å, c = 5.394 Å, β = 118.87 °
Ti ×2 at 0.7486 0.2556 0.5158; neighbours 6 O at 1.87–2.12 Å
V ×2 at 0.7463 0.9795 0.0093; neighbours 6 O at 1.74–2.05 Å
O ×2 at 0.9537 0.2431 0.9168; neighbours 1 Ti at 1.90 Å, 2 V at 1.91–1.99 Å
O ×2 at 0.4671 0.7686 0.9331; neighbours 2 V at 1.74–2.02 Å, 1 Ti at 2.12 Å
O ×2 at 0.0458 0.5111 0.5963; neighbours 1 V at 1.87 Å, 2 Ti at 1.96 Å
O ×2 at 0.5429 0.9921 0.5747; neighbours 2 Ti at 1.87–1.90 Å, 1 V at 2.05 Å
Volume 66.6 Å³ per formula unit, formation energy -1651 kJ/mol

---

LiTiO4F3
Space group Cmcm (No. 63), 36 atoms in the conventional cell
Cell: a = 8.648 Å, b = 7.974 Å, c = 6.872 Å
Li ×4 at 0.0000 0.8248 0.7500; neighbours 3 F at 1.81–1.84 Å, 2 O at 2.31 Å
Ti ×4 at 0.0000 0.2857 0.7500; neighbours 3 F at 1.85–1.87 Å, 4 O at 1.98–2.02 Å
O ×8 at 0.2328 0.6918 0.2500; neighbours 1 O at 1.32 Å, 1 Ti at 2.02 Å, 1 Li at 2.31 Å
O ×8 at 0.1662 0.5431 0.2500; neighbours 1 O at 1.32 Å, 1 Ti at 1.98 Å
F ×4 at 0.0000 0.0515 0.7500; neighbours 1 Li at 1.81 Å, 1 Ti at 1.87 Å
F ×8 at 0.0000 0.2910 0.0189; neighbours 1 Li at 1.84 Å, 1 Ti at 1.85 Å
Volume 118.5 Å³ per formula unit, formation energy -1776 kJ/mol

---

Na8Zn3HfP6O24
Space group P3 (No. 143), 126 atoms in the conventional cell
Cell: a = 8.979 Å, c = 21.395 Å
Na ×3 at 0.9654 0.6658 0.2506; neighbours 6 O at 2.45–2.56 Å
Na ×3 at 0.9806 0.3048 0.7396; neighbours 7 O at 2.26–2.88 Å
Na ×3 at 0.6279 0.0006 0.5794; neighbours 6 O at 2.39–2.65 Å
Na ×3 at 0.6303 0.6300 0.0925; neighbours 7 O at 2.31–3.01 Å
Na ×3 at 0.3097 0.3494 0.9155; neighbours 8 O at 2.38–3.05 Å
Na ×3 at 0.3143 0.9711 0.4013; neighbours 7 O at 2.26–2.99 Å
Na ×1 at 0.3333 0.6667 0.4957; neighbours 6 O at 2.37–2.46 Å
Na ×1 at 0.3333 0.6667 0.0034; neighbours 6 O at 2.32–2.46 Å
Na ×1 at 0.0000 0.0000 0.8271; neighbours 6 O at 2.32–2.50 Å
Na ×1 at 0.0000 0.0000 0.3269; neighbours 6 O at 2.31–2.52 Å
Na ×1 at 0.6667 0.3333 0.1695; neighbours 6 O at 2.33–2.43 Å
Na ×1 at 0.6667 0.3333 0.6597; neighbours 6 O at 2.29–2.54 Å
Hf ×1 at 0.0000 0.0000 0.9838; neighbours 6 O at 1.99–2.15 Å
Hf ×1 at 0.0000 0.0000 0.4805; neighbours 6 O at 2.02–2.08 Å
Hf ×1 at 0.6667 0.3333 0.8149; neighbours 6 O at 2.03–2.07 Å
Zn ×1 at 0.3333 0.6667 0.3449; neighbours 6 O at 1.98–2.23 Å
Zn ×1 at 0.3333 0.6667 0.8474; neighbours 6 O at 2.00–2.22 Å
Zn ×1 at 0.3333 0.6667 0.6473; neighbours 6 O at 2.07–2.14 Å
Zn ×1 at 0.3333 0.6667 0.1538; neighbours 6 O at 1.99–2.27 Å
Zn ×1 at 0.0000 0.0000 0.6808; neighbours 6 O at 1.99–2.22 Å
Zn ×1 at 0.0000 0.0000 0.1871; neighbours 6 O at 2.04–2.12 Å
Zn ×1 at 0.6667 0.3333 0.0231; neighbours 6 O at 2.07–2.09 Å
Zn ×1 at 0.6667 0.3333 0.5127; neighbours 6 O at 2.00–2.25 Å
Zn ×1 at 0.6667 0.3333 0.3139; neighbours 6 O at 2.07–2.13 Å
P ×3 at 0.6314 0.6649 0.2486; neighbours 4 O at 1.53 Å
P ×3 at 0.6298 0.9645 0.7512; neighbours 4 O at 1.52–1.58 Å
P ×3 at 0.2995 0.9991 0.5860; neighbours 4 O at 1.52–1.55 Å
P ×3 at 0.3009 0.3006 0.0858; neighbours 4 O at 1.51–1.59 Å
P ×3 at 0.9661 0.3333 0.9205; neighbours 4 O at 1.50–1.56 Å
P ×3 at 0.9643 0.6310 0.4172; neighbours 4 O at 1.52–1.58 Å
O ×3 at 0.5369 0.6720 0.3068; neighbours 1 P at 1.53 Å, 1 Zn at 1.98 Å, 1 Na at 2.26 Å
O ×3 at 0.5396 0.8726 0.8114; neighbours 1 P at 1.53 Å, 1 Zn at 2.00 Å, 1 Na at 2.41 Å
O ×3 at 0.1186 0.6397 0.6936; neighbours 1 P at 1.52 Å, 1 Zn at 2.07 Å, 2 Na at 2.65–2.80 Å
O ×3 at 0.1241 0.4673 0.1892; neighbours 1 P at 1.53 Å, 1 Zn at 1.99 Å, 1 Na at 2.31 Å
O ×3 at 0.2082 0.0076 0.6447; neighbours 1 P at 1.52 Å, 1 Zn at 1.99 Å, 1 Na at 2.26 Å
O ×3 at 0.2040 0.1957 0.1419; neighbours 1 P at 1.51 Å, 1 Zn at 2.04 Å, 2 Na at 2.56–3.01 Å
O ×3 at 0.8015 0.9983 0.0254; neighbours 1 P at 1.59 Å, 1 Hf at 1.99 Å, 1 Na at 2.65 Å
O ×3 at 0.8051 0.8081 0.5287; neighbours 1 P at 1.55 Å, 1 Hf at 2.02 Å, 1 Na at 2.99 Å
O ×3 at 0.8734 0.3387 0.9782; neighbours 1 P at 1.50 Å, 1 Zn at 2.07 Å, 2 Na at 2.65–3.05 Å
O ×3 at 0.8749 0.5385 0.4775; neighbours 1 P at 1.53 Å, 1 Zn at 2.00 Å, 1 Na at 2.40 Å
O ×3 at 0.4518 0.3058 0.3599; neighbours 1 P at 1.52 Å, 1 Zn at 2.07 Å, 2 Na at 2.55–2.76 Å
O ×3 at 0.4641 0.1429 0.8620; neighbours 1 P at 1.56 Å, 1 Hf at 2.03 Å, 2 Na at 2.88–3.04 Å
O ×3 at 0.3518 0.4939 0.4155; neighbours 1 P at 1.52 Å, 1 Zn at 2.23 Å, 3 Na at 2.37–2.53 Å
O ×3 at 0.3449 0.8548 0.9174; neighbours 1 P at 1.52 Å, 1 Zn at 2.22 Å, 3 Na at 2.38–2.46 Å
O ×3 at 0.3082 0.8335 0.5819; neighbours 1 P at 1.53 Å, 1 Zn at 2.14 Å, 3 Na at 2.45–2.49 Å
O ×3 at 0.3124 0.4749 0.0802; neighbours 1 P at 1.52 Å, 1 Zn at 2.27 Å, 3 Na at 2.32–2.49 Å
O ×3 at 0.0174 0.8256 0.7505; neighbours 1 P at 1.53 Å, 1 Zn at 2.22 Å, 3 Na at 2.32–2.52 Å
O ×3 at 0.0153 0.1888 0.2508; neighbours 1 P at 1.54 Å, 1 Zn at 2.12 Å, 3 Na at 2.31–2.52 Å
O ×3 at 0.9811 0.1680 0.9166; neighbours 1 P at 1.56 Å, 1 Hf at 2.15 Å, 3 Na at 2.50–2.60 Å
O ×3 at 0.9928 0.8191 0.4182; neighbours 1 P at 1.58 Å, 1 Hf at 2.08 Å, 3 Na at 2.52–2.66 Å
O ×3 at 0.6826 0.1613 0.0849; neighbours 1 P at 1.53 Å, 1 Zn at 2.09 Å, 3 Na at 2.43–2.51 Å
O ×3 at 0.6795 0.5216 0.5846; neighbours 1 P at 1.52 Å, 1 Zn at 2.25 Å, 3 Na at 2.29–2.54 Å
O ×3 at 0.6492 0.5032 0.2485; neighbours 1 P at 1.54 Å, 1 Zn at 2.13 Å, 3 Na at 2.33–2.48 Å
O ×3 at 0.6569 0.1521 0.7524; neighbours 1 P at 1.58 Å, 1 Hf at 2.07 Å, 3 Na at 2.53–2.62 Å
Volume 497.9 Å³ per formula unit, formation energy -10395 kJ/mol

---

Sr2CoO4
Space group I4/mmm (No. 139), 14 atoms in the conventional cell
Cell: a = 3.763 Å, c = 12.429 Å
Sr ×4 at 0.0000 0.0000 0.6434; neighbours 9 O at 2.48–2.67 Å
Co ×2 at 0.5000 0.5000 0.5000; neighbours 6 O at 1.88–1.95 Å
O ×4 at 0.0000 0.0000 0.8432; neighbours 1 Co at 1.95 Å, 5 Sr at 2.48–2.67 Å
O ×4 at 0.5000 0.0000 0.5000; neighbours 2 Co at 1.88 Å, 4 Sr at 2.59 Å
Volume 88.0 Å³ per formula unit, formation energy -1551 kJ/mol
Same arrangement of atoms: Cs2CuF4, Ba2HfS4, Cs2CrCl4, Sr2CuO4


## Crystal structures (±0.03 eV/atom)

### SnTaP3O12
Space group R3c (No. 161), 102 atoms in the conventional cell
Cell: a = 8.631 Å, c = 22.306 Å
Ta ×6 at 0.6667 0.3333 0.9753; neighbours 6 O at 1.93–1.98 Å
Sn ×6 at 0.6667 0.3333 0.6885; neighbours 6 O at 1.99 Å
P ×18 at 0.6196 0.6692 0.9166; neighbours 4 O at 1.50–1.55 Å
O ×18 at 0.5415 0.7051 0.9718; neighbours 1 P at 1.51 Å, 1 Sn at 2.00 Å
O ×18 at 0.8020 0.9686 0.6949; neighbours 1 P at 1.54 Å, 1 Ta at 1.98 Å
O ×18 at 0.6862 0.1579 0.7412; neighbours 1 P at 1.50 Å, 1 Sn at 1.99 Å
O ×18 at 0.6296 0.4972 0.9265; neighbours 1 P at 1.55 Å, 1 Ta at 1.93 Å
Volume 239.8 Å³ per formula unit, formation energy -2.569 eV/atom
Same arrangement of atoms: MgHfS3O12, ZnZrS3O12, HfNbP3O12, ZnHfS3O12

---

### CaCuHo2Si4O12
Space group Cm (No. 8), 40 atoms in the conventional cell
Cell: a = 7.409 Å, b = 13.772 Å, c = 5.247 Å, β = 100.60 °
Ca ×2 at 0.5054 0.5000 0.4081; neighbours 6 O at 2.21–2.52 Å
Ho ×4 at 0.5143 0.2904 0.0015; neighbours 7 O at 2.21–3.05 Å
Cu ×2 at 0.3738 0.5000 0.8863; neighbours 2 O at 2.02 Å
Si ×4 at 0.8177 0.3810 0.5987; neighbours 4 O at 1.60–1.66 Å
Si ×4 at 0.6888 0.1167 0.4269; neighbours 4 O at 1.60–1.66 Å
O ×4 at 0.6570 0.3658 0.3534; neighbours 1 Si at 1.60 Å, 1 Ca at 2.21 Å, 1 Ho at 2.21 Å
O ×4 at 0.8678 0.1184 0.6577; neighbours 1 Si at 1.62 Å, 1 Cu at 2.02 Å, 1 Ho at 2.30 Å, 1 Ca at 2.43 Å
O ×2 at 0.1604 0.5000 0.3539; neighbours 2 Si at 1.66 Å, 1 Ca at 2.52 Å
O ×2 at 0.3225 0.0000 0.6527; neighbours 2 Si at 1.66 Å, 1 Ca at 2.46 Å
O ×4 at 0.7246 0.1735 0.1746; neighbours 1 Si at 1.60 Å, 2 Ho at 2.31–2.53 Å
O ×4 at 0.7861 0.3221 0.8510; neighbours 1 Si at 1.61 Å, 2 Ho at 2.32 Å
O ×4 at 0.0127 0.3422 0.5358; neighbours 2 Si at 1.62 Å, 1 Ho at 3.05 Å
Volume 263.1 Å³ per formula unit, formation energy -3.071 eV/atom